Crystal structures (computed, ±3 kJ/mol per atom)

Rb2SbBr6
Space group I4_1/amd (No. 141), 72 atoms in the conventional cell, origin choice 2
Cell: a = 10.586 Å, c = 21.305 Å
Rb ×16 at 0.2500 0.9722 0.2500; neighbours 12 Br at 3.54–3.96 Å
Sb ×4 at 0.0000 0.7500 0.1250; neighbours 6 Br at 2.77 Å
Sb ×4 at 0.5000 0.7500 0.8750; neighbours 6 Br at 2.55 Å
Br ×16 at 0.5000 0.0114 0.3700; neighbours 1 Sb at 2.77 Å, 4 Rb at 3.64–3.70 Å
Br ×16 at 0.7410 0.2500 0.1256; neighbours 1 Sb at 2.55 Å, 4 Rb at 3.78–3.96 Å
Br ×8 at 0.0000 0.2500 0.0048; neighbours 1 Sb at 2.77 Å, 4 Rb at 3.54 Å
Br ×8 at 0.0000 0.2500 0.2552; neighbours 1 Sb at 2.55 Å, 4 Rb at 3.96 Å
Volume 298.4 Å³ per formula unit, formation energy -1069 kJ/mol

Rb2SbBr6
Space group I4_1/a (No. 88), 72 atoms in the conventional cell, origin choice 2
Cell: a = 10.470 Å, c = 21.784 Å
Rb ×16 at 0.2229 0.9970 0.5018; neighbours 12 Br at 3.48–4.32 Å
Sb ×4 at 0.5000 0.7500 0.6250; neighbours 6 Br at 2.55 Å
Sb ×4 at 0.0000 0.2500 0.6250; neighbours 6 Br at 2.78 Å
Br ×16 at 0.5416 0.5099 0.6242; neighbours 1 Sb at 2.55 Å, 4 Rb at 3.57–4.32 Å
Br ×16 at 0.2640 0.7716 0.3802; neighbours 1 Sb at 2.78 Å, 4 Rb at 3.50–3.88 Å
Br ×8 at 0.5000 0.7500 0.5075; neighbours 1 Sb at 2.56 Å, 4 Rb at 3.89–3.93 Å
Br ×8 at 0.0000 0.7500 0.5025; neighbours 1 Sb at 2.78 Å, 4 Rb at 3.48–3.53 Å
Volume 298.5 Å³ per formula unit, formation energy -1070 kJ/mol

Rb3Sb2Br9
Space group P-3m1 (No. 164), 14 atoms in the conventional cell
Cell: a = 7.696 Å, c = 9.546 Å
Rb ×1 at 0.0000 0.0000 0.0000; neighbours 12 Br at 3.85–3.96 Å
Rb ×2 at 0.6667 0.3333 0.6721; neighbours 12 Br at 3.84 Å
Sb ×2 at 0.6667 0.3333 0.1946; neighbours 6 Br at 2.64–2.90 Å
Br ×6 at 0.8335 0.1665 0.3434; neighbours 1 Sb at 2.64 Å, 4 Rb at 3.85–3.96 Å
Br ×3 at 0.5000 0.5000 0.0000; neighbours 2 Sb at 2.90 Å, 4 Rb at 3.84 Å
Volume 489.6 Å³ per formula unit, formation energy -1695 kJ/mol

Rb2TlSbBr6
Space group Fm-3m (No. 225), 40 atoms in the conventional cell
Cell: a = 11.581 Å
Rb ×8 at 0.2500 0.2500 0.2500; neighbours 12 Br at 4.10 Å
Tl ×4 at 0.5000 0.5000 0.0000; neighbours 6 Br at 3.03 Å
Sb ×4 at 0.5000 0.0000 0.0000; neighbours 6 Br at 2.76 Å
Br ×24 at 0.2380 0.5000 0.0000; neighbours 1 Sb at 2.76 Å, 1 Tl at 3.03 Å, 4 Rb at 4.10 Å
Volume 388.3 Å³ per formula unit, formation energy -1144 kJ/mol

RbScBr3
Space group P6_3/mmc (No. 194), 10 atoms in the conventional cell
Cell: a = 7.596 Å, c = 6.130 Å
Rb ×2 at 0.3333 0.6667 0.7500; neighbours 12 Br at 3.74–3.80 Å
Sc ×2 at 0.0000 0.0000 0.0000; neighbours 6 Br at 2.72 Å
Br ×6 at 0.1709 0.3417 0.2500; neighbours 2 Sc at 2.72 Å, 4 Rb at 3.74–3.80 Å
Volume 153.2 Å³ per formula unit, formation energy -906 kJ/mol

RbSeBr3
Space group P2_1 (No. 4), 10 atoms in the conventional cell
Cell: a = 5.212 Å, b = 8.619 Å, c = 7.558 Å, β = 96.79 °
Rb ×2 at 0.2758 0.9992 0.3407; neighbours 8 Br at 3.34–4.42 Å
Se ×2 at 0.5298 0.2328 0.9868; neighbours 3 Br at 2.37–2.59 Å
Br ×2 at 0.2433 0.2464 0.6858; neighbours 1 Se at 2.57 Å, 3 Rb at 3.35–3.46 Å
Br ×2 at 0.2107 0.7543 0.7002; neighbours 1 Se at 2.59 Å, 3 Rb at 3.34–3.51 Å
Br ×2 at 0.7704 0.0173 0.9043; neighbours 1 Se at 2.37 Å, 2 Rb at 3.97–4.42 Å
Volume 168.6 Å³ per formula unit, formation energy -405 kJ/mol

Rb2SnBr6
Space group Fm-3m (No. 225), 36 atoms in the conventional cell
Cell: a = 10.518 Å
Rb ×8 at 0.2500 0.7500 0.7500; neighbours 12 Br at 3.72 Å
Sn ×4 at 0.5000 0.5000 0.0000; neighbours 6 Br at 2.59 Å
Br ×24 at 0.0000 0.7459 0.5000; neighbours 1 Sn at 2.59 Å, 4 Rb at 3.72 Å
Volume 290.9 Å³ per formula unit, formation energy -1215 kJ/mol

RbSnBr3
Space group P2_12_12_1 (No. 19), 20 atoms in the conventional cell
Cell: a = 4.602 Å, b = 8.876 Å, c = 16.455 Å
Rb ×4 at 0.5019 0.3301 0.1578; neighbours 9 Br at 3.40–3.81 Å
Sn ×4 at 0.0658 0.3719 0.4320; neighbours 6 Br at 2.66–3.60 Å
Br ×4 at 0.4787 0.5645 0.5006; neighbours 2 Sn at 2.79–3.39 Å, 3 Rb at 3.52–3.64 Å
Br ×4 at 0.9938 0.2880 0.6454; neighbours 3 Sn at 2.74–3.60 Å, 2 Rb at 3.40 Å
Br ×4 at 0.0121 0.5425 0.3002; neighbours 1 Sn at 2.66 Å, 4 Rb at 3.46–3.81 Å
Volume 168.1 Å³ per formula unit, formation energy -645 kJ/mol